Relaxed crystal structures (computed, machine-learned potential, ±0.05 eV/atom)

### CaNi5H
Space group Cmmm (No. 65), 14 atoms in the conventional cell
Cell: a = 4.853 Å, b = 8.920 Å, c = 3.913 Å
Ca ×2 at 0.0000 0.5000 0.5000; neighbours 2 H at 2.43 Å, 18 Ni at 2.85–3.21 Å
Ni ×4 at 0.5000 0.3197 0.5000; neighbours 1 H at 1.61 Å, 8 Ni at 2.38–2.73 Å, 3 Ca at 2.85–2.91 Å
Ni ×2 at 0.0000 0.0000 0.0000; neighbours 2 H at 1.96 Å, 8 Ni at 2.53 Å, 4 Ca at 3.12 Å
Ni ×4 at 0.2500 0.2500 0.0000; neighbours 8 Ni at 2.38–2.54 Å, 4 Ca at 3.21 Å
H ×2 at 0.0000 0.0000 0.5000; neighbours 4 Ni at 1.61–1.96 Å, 2 Ca at 2.43 Å
Volume 84.7 Å³ per formula unit, formation energy -0.077 eV/atom

---

### TmRh4B4
Space group P4_2/nmc (No. 137), 18 atoms in the conventional cell, origin choice 2
Cell: a = 5.279 Å, c = 7.358 Å
Tm ×2 at 0.2500 0.7500 0.7500; neighbours 12 Rh at 2.91–3.14 Å, 12 B at 2.99–3.12 Å
B ×8 at 0.0797 0.2500 0.8980; neighbours 1 B at 1.80 Å, 5 Rh at 2.18–2.21 Å, 3 Tm at 2.99–3.12 Å
Rh ×8 at 0.5012 0.2500 0.6036; neighbours 5 B at 2.18–2.21 Å, 6 Rh at 2.63–3.05 Å, 3 Tm at 2.91–3.14 Å
Volume 102.5 Å³ per formula unit, formation energy -0.573 eV/atom
Same arrangement of atoms: LuCo4B4, UCo4B4, YCo4B4, NdRh4B4

---

### K4Nb2S10O
Space group Pca2_1 (No. 29), 68 atoms in the conventional cell
Cell: a = 12.538 Å, b = 7.467 Å, c = 17.698 Å
K ×4 at 0.9393 0.2895 0.1649; neighbours 9 S at 3.04–3.68 Å
K ×4 at 0.9019 0.3561 0.4651; neighbours 1 O at 2.81 Å, 9 S at 3.22–3.87 Å
K ×4 at 0.2390 0.3172 0.8021; neighbours 1 O at 3.17 Å, 9 S at 3.18–3.56 Å
K ×4 at 0.2376 0.1601 0.0310; neighbours 1 O at 2.61 Å, 7 S at 3.19–3.80 Å
Nb ×4 at 0.9622 0.2434 0.8962; neighbours 1 O at 1.76 Å, 6 S at 2.46–2.88 Å
Nb ×4 at 0.3971 0.7156 0.7047; neighbours 7 S at 2.24–2.84 Å
S ×4 at 0.3507 0.5191 0.9547; neighbours 1 S at 2.08 Å, 1 Nb at 2.48 Å, 4 K at 3.31–3.40 Å
S ×4 at 0.7671 0.2485 0.8105; neighbours 1 S at 2.07 Å, 2 Nb at 2.50–2.88 Å, 3 K at 3.27–3.66 Å
S ×4 at 0.9287 0.7461 0.1428; neighbours 1 S at 2.08 Å, 1 Nb at 2.45 Å, 4 K at 3.19–3.87 Å
S ×4 at 0.4877 0.0339 0.2933; neighbours 1 S at 2.08 Å, 2 Nb at 2.48–2.84 Å, 2 K at 3.37–3.55 Å
S ×4 at 0.4341 0.0816 0.8845; neighbours 1 S at 2.08 Å, 1 Nb at 2.46 Å, 3 K at 3.24–3.62 Å
S ×4 at 0.3384 0.7686 0.0057; neighbours 1 S at 2.08 Å, 1 Nb at 2.48 Å, 3 K at 3.12–3.23 Å
S ×4 at 0.4945 0.5242 0.7976; neighbours 2 Nb at 2.49 Å, 4 K at 3.04–3.56 Å
S ×4 at 0.1786 0.4932 0.1384; neighbours 1 Nb at 2.24 Å, 5 K at 3.22–3.68 Å
S ×4 at 0.2430 0.9355 0.2234; neighbours 1 S at 2.07 Å, 1 Nb at 2.43 Å, 3 K at 3.15–3.80 Å
S ×4 at 0.5450 0.0827 0.1007; neighbours 1 S at 2.08 Å, 1 Nb at 2.49 Å, 3 K at 3.22–3.28 Å
O ×4 at 0.4150 0.2717 0.4425; neighbours 1 Nb at 1.76 Å, 3 K at 2.61–3.17 Å
Volume 414.2 Å³ per formula unit, formation energy -1.192 eV/atom

---

### Ba3Nb2O8
Space group R-3m (No. 166), 39 atoms in the conventional cell
Cell: a = 6.006 Å, c = 21.307 Å
Ba ×3 at 0.0000 0.0000 0.0000; neighbours 12 O at 2.77–3.48 Å
Ba ×6 at 0.0000 0.0000 0.8005; neighbours 10 O at 2.56–3.08 Å
Nb ×6 at 0.6667 0.3333 0.7389; neighbours 4 O at 1.83 Å
O ×18 at 0.4994 0.9988 0.7681; neighbours 1 Nb at 1.85 Å, 4 Ba at 2.71–3.08 Å
O ×6 at 0.3333 0.6667 0.9862; neighbours 1 Nb at 1.83 Å, 4 Ba at 2.56–3.48 Å
Volume 221.9 Å³ per formula unit, formation energy -3.168 eV/atom
Same arrangement of atoms: Sr3V2O8, Sr3P2O8, Ca3P2O8, Sr3As2O8